Relaxed crystal structures (computed, from a machine-learned potential, ±0.05 eV per atom)

### CePd2Zn3
Space group P6/mmm (No. 191), 6 atoms in the conventional cell
Cell: a = 5.366 Å, c = 4.258 Å
Ce ×1 at 0.0000 0.0000 0.0000; neighbours 6 Pd at 3.10 Å, 12 Zn at 3.43 Å, 2 Ce at 4.26 Å
Zn ×3 at 0.5000 0.5000 0.5000; neighbours 4 Pd at 2.63 Å, 4 Zn at 2.68 Å, 4 Ce at 3.43 Å
Pd ×2 at 0.6667 0.3333 0.0000; neighbours 6 Zn at 2.63 Å, 3 Pd at 3.10 Å, 3 Ce at 3.10 Å
Volume 106.2 Å³ per formula unit, formation energy -3.97 eV per formula unit

---

### MnOF
Space group P1 (No. 1), 24 atoms in the conventional cell
Cell: a = 4.517 Å, b = 5.521 Å, c = 10.119 Å, α = 90.15 °, β = 90.82 °, γ = 91.75 °
Mn ×1 at 0.0247 0.1498 0.3736; neighbours 2 O at 1.86–1.91 Å, 4 F at 1.94–2.07 Å
Mn ×1 at 0.9519 0.8662 0.6271; neighbours 4 F at 1.90–2.09 Å, 2 O at 1.90 Å
Mn ×1 at 0.9787 0.1727 0.8781; neighbours 4 O at 1.90–2.10 Å, 2 F at 2.05–2.31 Å
Mn ×1 at 0.0248 0.8403 0.1351; neighbours 3 O at 1.89–2.03 Å, 3 F at 1.99–2.07 Å
Mn ×1 at 0.5261 0.3416 0.1166; neighbours 3 O at 1.92–1.97 Å, 3 F at 1.98–2.04 Å
Mn ×1 at 0.4579 0.3634 0.6210; neighbours 4 O at 1.89–2.02 Å, 2 F at 2.13–2.15 Å
Mn ×1 at 0.4773 0.6204 0.8742; neighbours 2 O at 1.83–1.86 Å, 4 F at 1.96–2.07 Å
Mn ×1 at 0.5144 0.6493 0.3718; neighbours 4 O at 1.92–2.01 Å, 2 F at 2.14–2.17 Å
O ×1 at 0.8020 0.1121 0.0467; neighbours 3 Mn at 1.92–2.03 Å
O ×1 at 0.8172 0.8790 0.2942; neighbours 3 Mn at 1.89–2.01 Å
O ×1 at 0.6794 0.3981 0.7802; neighbours 3 Mn at 1.83–2.10 Å
O ×1 at 0.7029 0.6274 0.5429; neighbours 3 Mn at 1.90–1.98 Å
O ×1 at 0.2810 0.3683 0.9614; neighbours 3 Mn at 1.86–1.92 Å
O ×1 at 0.2668 0.3911 0.4517; neighbours 3 Mn at 1.86–1.97 Å
O ×1 at 0.3167 0.6063 0.2030; neighbours 3 Mn at 1.93–1.99 Å
O ×1 at 0.1734 0.1272 0.7097; neighbours 3 Mn at 1.91–2.02 Å
F ×1 at 0.7443 0.1127 0.5327; neighbours 3 Mn at 1.92–2.13 Å
F ×1 at 0.7184 0.8924 0.8037; neighbours 3 Mn at 1.97–2.09 Å
F ×1 at 0.7785 0.3752 0.2792; neighbours 3 Mn at 1.94–2.17 Å
F ×1 at 0.7778 0.6053 0.0278; neighbours 3 Mn at 1.99–2.05 Å
F ×1 at 0.1983 0.6384 0.7107; neighbours 3 Mn at 1.90–2.15 Å
F ×1 at 0.2447 0.8603 0.9665; neighbours 3 Mn at 1.96–2.31 Å
F ×1 at 0.3022 0.0993 0.2234; neighbours 3 Mn at 1.98–2.07 Å
F ×1 at 0.2404 0.9032 0.4689; neighbours 3 Mn at 1.95–2.14 Å
Volume 31.5 Å³ per formula unit, formation energy -6.90 eV per formula unit

---

### CsDyS2
Space group P6_3/mmc (No. 194), 8 atoms in the conventional cell
Cell: a = 4.070 Å, c = 15.868 Å
Cs ×2 at 0.6667 0.3333 0.7500; neighbours 6 S at 3.44 Å
Dy ×2 at 0.0000 0.0000 0.5000; neighbours 6 S at 2.76 Å
S ×4 at 0.3333 0.6667 0.9084; neighbours 3 Dy at 2.76 Å, 3 Cs at 3.44 Å
Volume 113.8 Å³ per formula unit, formation energy -8.62 eV per formula unit

---

### HoBiTe3
Space group R3m (No. 160), 15 atoms in the conventional cell
Cell: a = 4.337 Å, c = 30.718 Å
Ho ×3 at 0.6667 0.3333 0.7323; neighbours 6 Te at 2.99–3.12 Å, 6 Ho at 4.34 Å
Bi ×3 at 0.6667 0.3333 0.9327; neighbours 6 Te at 3.02–3.35 Å
Te ×3 at 0.0000 0.0000 0.7852; neighbours 3 Ho at 2.99 Å
Te ×3 at 0.3333 0.6667 0.8776; neighbours 3 Bi at 3.02 Å
Te ×3 at 0.3333 0.6667 0.6719; neighbours 3 Ho at 3.12 Å, 3 Bi at 3.35 Å
Volume 166.8 Å³ per formula unit, formation energy -4.43 eV per formula unit